Lowest-energy products of mixtures of solids, 0 K (calculated)

Ga2S3 + Bi2S3: no products of lower energy found
Tl2O + CrO3 -> Tl2CrO4   -45 ± 3 kcal/mol
9 HfI4 + 12 Sm -> 5 Hf + 4 HfI3 + 12 SmI2   -835 ± 18 kcal/mol
MgI2 + BiI3: no products of lower energy found